# Crystal structures (calculated, machine-learned potential, ±0.7 kcal/mol per atom)

### CeSBr
Space group Pbca (No. 61), 24 atoms in the conventional cell
Cell: a = 6.902 Å, b = 13.758 Å, c = 7.092 Å
Ce ×8 at 0.2587 0.4073 0.9658
S ×8 at 0.9988 0.0255 0.7410
Br ×8 at 0.1550 0.2941 0.6076
Volume 84.2 Å³ per formula unit, formation energy −164 kcal/mol

### CeSbS2Br2
Space group P2_1/c (No. 14), 48 atoms in the conventional cell
Cell: a = 8.662 Å, b = 9.083 Å, c = 17.227 Å, β = 104.19 °
Ce ×4 at 0.8778 0.8667 0.7558
Ce ×4 at 0.3868 0.8618 0.7644
Sb ×4 at 0.2691 0.5446 0.5459
Sb ×4 at 0.2727 0.3465 0.0536
S ×4 at 0.3368 0.9380 0.1903
S ×4 at 0.4748 0.1529 0.0529
S ×4 at 0.0727 0.1514 0.0528
S ×4 at 0.3387 0.3378 0.1974
Br ×4 at 0.8383 0.5580 0.6588
Br ×4 at 0.4456 0.1281 0.3721
Br ×4 at 0.1577 0.8287 0.3351
Br ×4 at 0.0786 0.6310 0.1332
Volume 164.3 Å³ per formula unit, formation energy −206 kcal/mol

# Crystal structures (±1.2 kcal/mol per atom)

### Ce2SbS5Br
Space group P2_1/c (No. 14), 36 atoms in the conventional cell
Cell: a = 5.450 Å, b = 8.789 Å, c = 18.325 Å, β = 106.29 °
Ce ×4 at 0.7224 0.2257 0.9711; neighbours 7 S at 2.92–3.08 Å, 3 Br at 3.25–3.31 Å
Ce ×4 at 0.4383 0.1552 0.6997; neighbours 8 S at 2.94–3.01 Å, 1 Br at 3.06 Å
Sb ×4 at 0.9553 0.4879 0.6705; neighbours 3 S at 2.40–2.47 Å
S ×4 at 0.7669 0.3443 0.8252; neighbours 1 S at 2.09 Å, 3 Ce at 2.94–2.99 Å
S ×4 at 0.6142 0.6544 0.1715; neighbours 1 S at 2.09 Å, 3 Ce at 2.94–2.98 Å
S ×4 at 0.3888 0.0202 0.1536; neighbours 1 Sb at 2.47 Å, 3 Ce at 2.97–3.08 Å
S ×4 at 0.2127 0.0750 0.9581; neighbours 1 Sb at 2.40 Å, 3 Ce at 2.92–3.05 Å
S ×4 at 0.8849 0.2167 0.6425; neighbours 1 Sb at 2.44 Å, 3 Ce at 2.95–3.06 Å
Br ×4 at 0.7228 0.5950 0.9716; neighbours 4 Ce at 3.06–3.31 Å
Volume 210.6 Å³ per formula unit, formation energy -334 kcal/mol

---

### Br2Cl3
Space group P1 (No. 1), 5 atoms in the conventional cell
Cell: a = 3.849 Å, b = 4.854 Å, c = 8.632 Å, α = 98.37 °, β = 94.05 °, γ = 104.03 °
Br ×1 at 0.3493 0.7064 0.7067; neighbours 2 Cl at 2.26–2.29 Å
Br ×1 at 0.8244 0.4038 0.2790; neighbours 1 Cl at 2.15 Å
Cl ×1 at 0.5150 0.0166 0.1286; neighbours 1 Br at 2.15 Å
Cl ×1 at 0.2225 0.9523 0.5117; neighbours 1 Br at 2.29 Å
Cl ×1 at 0.0888 0.4209 0.8740; neighbours 1 Br at 2.26 Å
Volume 153.8 Å³ per formula unit, formation energy 13 kcal/mol

---

### BrCl
Space group P6_3mc (No. 186), 4 atoms in the conventional cell
Cell: a = 3.989 Å, c = 9.551 Å
Br ×2 at 0.3333 0.6667 0.0754; neighbours 1 Cl at 2.14 Å
Cl ×2 at 0.3333 0.6667 0.2996; neighbours 1 Br at 2.14 Å
Volume 65.8 Å³ per formula unit, formation energy -2 kcal/mol

---

### CoHgH18N6Br4Cl
Space group P2_1/c (No. 14), 124 atoms in the conventional cell
Cell: a = 12.043 Å, b = 7.808 Å, c = 17.274 Å, β = 113.89 °
Co ×4 at 0.2624 0.2404 0.5057; neighbours 6 N at 1.95–1.97 Å
Hg ×4 at 0.2088 0.7524 0.2499; neighbours 4 Br at 2.54–2.95 Å, 1 Cl at 3.23 Å
H ×4 at 0.2081 0.2218 0.6344; neighbours 1 N at 1.02 Å
H ×4 at 0.0851 0.2613 0.5483; neighbours 1 N at 1.02 Å
H ×4 at 0.1807 0.4143 0.5945; neighbours 1 N at 1.02 Å
H ×4 at 0.4748 0.3623 0.5819; neighbours 1 N at 1.02 Å
H ×4 at 0.3909 0.4272 0.6308; neighbours 1 N at 1.02 Å
H ×4 at 0.3794 0.5200 0.5431; neighbours 1 N at 1.02 Å
H ×4 at 0.1479 0.9584 0.4655; neighbours 1 N at 1.02 Å
H ×4 at 0.1297 0.0596 0.3783; neighbours 1 N at 1.02 Å
H ×4 at 0.0521 0.1181 0.4317; neighbours 1 N at 1.02 Å
H ×4 at 0.1178 0.4914 0.4516; neighbours 1 N at 1.02 Å
H ×4 at 0.1156 0.3834 0.3698; neighbours 1 N at 1.02 Å
H ×4 at 0.2269 0.5158 0.4206; neighbours 1 N at 1.02 Å
H ×4 at 0.3178 0.0146 0.6212; neighbours 1 N at 1.02 Å
H ×4 at 0.4418 0.0839 0.6170; neighbours 1 N at 1.02 Å
H ×4 at 0.3560 0.9487 0.5453; neighbours 1 N at 1.02 Å
H ×4 at 0.3175 0.2579 0.3783; neighbours 1 N at 1.02 Å
H ×4 at 0.3432 0.0644 0.4183; neighbours 1 N at 1.02 Å
H ×4 at 0.4391 0.2177 0.4640; neighbours 1 N at 1.02 Å
Br ×4 at 0.1221 0.7654 0.0642; neighbours 1 Hg at 2.95 Å
Br ×4 at 0.0140 0.7597 0.2735; neighbours 1 Hg at 2.54 Å
Br ×4 at 0.3129 0.4553 0.2659; neighbours 1 Hg at 2.60 Å
Br ×4 at 0.3614 0.9896 0.2609; neighbours 1 Hg at 2.56 Å
N ×4 at 0.1757 0.2877 0.5785; neighbours 3 H at 1.02 Å, 1 Co at 1.97 Å
N ×4 at 0.3896 0.4034 0.5723; neighbours 3 H at 1.02 Å, 1 Co at 1.96 Å
N ×4 at 0.1363 0.0771 0.4385; neighbours 3 H at 1.02 Å, 1 Co at 1.96 Å
N ×4 at 0.1713 0.4253 0.4290; neighbours 3 H at 1.02 Å, 1 Co at 1.97 Å
N ×4 at 0.3535 0.0543 0.5798; neighbours 3 H at 1.02 Å, 1 Co at 1.95 Å
N ×4 at 0.3482 0.1912 0.4340; neighbours 3 H at 1.02 Å, 1 Co at 1.95 Å
Cl ×4 at 0.3632 0.7525 0.4524; neighbours 1 Hg at 3.23 Å
Volume 371.3 Å³ per formula unit, formation energy -369 kcal/mol

---

### CoH18N6Br2ClO3
Space group P2_1/c (No. 14), 124 atoms in the conventional cell
Cell: a = 13.722 Å, b = 7.508 Å, c = 11.958 Å, β = 108.04 °
Co ×2 at 0.5000 0.0000 0.5000; neighbours 6 N at 1.96 Å
Co ×2 at 0.0000 0.5000 0.5000; neighbours 6 N at 1.95 Å
H ×4 at 0.3263 0.8806 0.3861; neighbours 1 N at 1.02 Å
H ×4 at 0.3988 0.7115 0.4449; neighbours 1 N at 1.02 Å
H ×4 at 0.4084 0.8046 0.3250; neighbours 1 N at 1.02 Å
H ×4 at 0.3907 0.1569 0.6009; neighbours 1 N at 1.02 Å
H ×4 at 0.4570 0.0036 0.6894; neighbours 1 N at 1.02 Å
H ×4 at 0.3521 0.9481 0.5848; neighbours 1 N at 1.02 Å
H ×4 at 0.5907 0.8465 0.6887; neighbours 1 N at 1.02 Å
H ×4 at 0.6458 0.7881 0.5913; neighbours 1 N at 1.02 Å
H ×4 at 0.5372 0.6925 0.5917; neighbours 1 N at 1.02 Å
H ×4 at 0.1538 0.3003 0.5274; neighbours 1 N at 1.02 Å
H ×4 at 0.1563 0.3818 0.6566; neighbours 1 N at 1.02 Å
H ×4 at 0.1958 0.5009 0.5656; neighbours 1 N at 1.02 Å
H ×4 at 0.0598 0.5614 0.7188; neighbours 1 N at 1.02 Å
H ×4 at 0.9377 0.6089 0.6646; neighbours 1 N at 1.02 Å
H ×4 at 0.0226 0.7493 0.6476; neighbours 1 N at 1.02 Å
H ×4 at 0.9993 0.1947 0.5925; neighbours 1 N at 1.02 Å
H ×4 at 0.8948 0.2195 0.4829; neighbours 1 N at 1.02 Å
H ×4 at 0.9034 0.3154 0.6069; neighbours 1 N at 1.02 Å
Br ×4 at 0.1826 0.4119 0.8781
Br ×4 at 0.5902 0.9838 0.8775
N ×4 at 0.3992 0.8313 0.4047; neighbours 3 H at 1.02 Å, 1 Co at 1.96 Å
N ×4 at 0.4153 0.0279 0.6037; neighbours 3 H at 1.02 Å, 1 Co at 1.96 Å
N ×4 at 0.5761 0.8103 0.6026; neighbours 3 H at 1.02 Å, 1 Co at 1.96 Å
N ×4 at 0.1406 0.4121 0.5695; neighbours 3 H at 1.02 Å, 1 Co at 1.96 Å
N ×4 at 0.0060 0.6168 0.6479; neighbours 3 H at 1.02 Å, 1 Co at 1.95 Å
N ×4 at 0.9447 0.2859 0.5515; neighbours 3 H at 1.02 Å, 1 Co at 1.96 Å
Cl ×4 at 0.2041 0.9775 0.7228; neighbours 3 O at 1.48–1.49 Å
O ×4 at 0.2094 0.9276 0.8440; neighbours 1 Cl at 1.48 Å
O ×4 at 0.2414 0.8245 0.6694; neighbours 1 Cl at 1.48 Å
O ×4 at 0.0929 0.9980 0.6561; neighbours 1 Cl at 1.49 Å
Volume 292.8 Å³ per formula unit, formation energy -316 kcal/mol

---

### CrPtN5Br4Cl
Space group P2_12_12_1 (No. 19), 48 atoms in the conventional cell
Cell: a = 6.075 Å, b = 10.782 Å, c = 17.255 Å
Cr ×4 at 0.3225 0.6701 0.5663; neighbours 1 N at 1.83 Å, 2 Cl at 2.27–2.39 Å, 2 Br at 2.44–2.51 Å, 1 Pt at 2.48 Å
Pt ×4 at 0.3208 0.4513 0.6099; neighbours 4 Br at 2.38–2.49 Å, 1 Cr at 2.48 Å
Br ×4 at 0.4433 0.4989 0.4773; neighbours 1 Pt at 2.46 Å, 1 Cr at 2.51 Å
Br ×4 at 0.9784 0.8290 0.9362; neighbours 1 Pt at 2.38 Å
Br ×4 at 0.8804 0.4042 0.1497; neighbours 1 Cr at 2.44 Å, 1 Pt at 2.49 Å
Br ×4 at 0.1994 0.4282 0.7412; neighbours 1 Pt at 2.40 Å
N ×4 at 0.1738 0.7463 0.6456; neighbours 1 N at 1.24 Å, 1 Cr at 1.83 Å
N ×4 at 0.7943 0.7127 0.2265; neighbours 1 N at 1.13 Å
N ×4 at 0.3431 0.0281 0.6517; neighbours 1 N at 1.09 Å
N ×4 at 0.9169 0.3830 0.3640; neighbours 1 N at 1.09 Å
N ×4 at 0.2451 0.7655 0.7120; neighbours 2 N at 1.13–1.24 Å
Cl ×4 at 0.0131 0.1670 0.0063; neighbours 2 Cr at 2.27–2.39 Å
Volume 282.6 Å³ per formula unit, formation energy -7 kcal/mol

---

### Rb2CrBr2Cl2
Space group I4/mmm (No. 139), 14 atoms in the conventional cell
Cell: a = 5.051 Å, c = 16.403 Å
Rb ×4 at 0.0000 0.0000 0.6352; neighbours 4 Cl at 3.36 Å, 5 Br at 3.40–3.59 Å
Cr ×2 at 0.5000 0.5000 0.5000; neighbours 4 Cl at 2.53 Å, 2 Br at 2.58 Å
Br ×4 at 0.0000 0.0000 0.8426; neighbours 1 Cr at 2.58 Å, 5 Rb at 3.40–3.59 Å
Cl ×4 at 0.5000 0.0000 0.5000; neighbours 2 Cr at 2.53 Å, 4 Rb at 3.36 Å
Volume 209.2 Å³ per formula unit, formation energy -286 kcal/mol
Same arrangement of atoms: Ba2CuS2Cl2, Sr2CuS2Cl2

---

### Rb2CrBr2Cl2
Space group Cmce (No. 64), 28 atoms in the conventional cell
Cell: a = 16.416 Å, b = 7.189 Å, c = 7.188 Å
Rb ×8 at 0.8646 0.5000 0.5000; neighbours 4 Cl at 3.38 Å, 5 Br at 3.39–3.61 Å
Cr ×4 at 0.0000 0.0000 0.5000; neighbours 4 Cl at 2.37–2.71 Å, 2 Br at 2.59 Å
Br ×8 at 0.6580 0.5000 0.5000; neighbours 1 Cr at 2.59 Å, 5 Rb at 3.39–3.61 Å
Cl ×8 at 0.0000 0.7665 0.7335; neighbours 2 Cr at 2.37–2.71 Å, 4 Rb at 3.38 Å
Volume 212.1 Å³ per formula unit, formation energy -288 kcal/mol